Crystal structure (calculated, machine-learned potential, ±3 kJ/mol per atom)

### Pb5F8
Space group P-1 (No. 2), 26 atoms in the conventional cell
Cell: a = 4.285 Å, b = 11.008 Å, c = 11.236 Å, α = 70.29 °, β = 88.27 °, γ = 78.96 °
Pb ×2; neighbours 7 F at 2.35–2.74 Å
Pb ×2; neighbours 5 F at 2.47–2.72 Å
Pb ×2; neighbours 6 F at 2.37–2.82 Å
Pb ×2; neighbours 8 F at 2.33–2.91 Å
Pb ×2; neighbours 5 F at 2.33–2.93 Å
F ×2; neighbours 4 Pb at 2.42–2.66 Å
F ×2; neighbours 4 Pb at 2.48–2.69 Å
F ×2; neighbours 4 Pb at 2.37–2.68 Å
F ×2; neighbours 4 Pb at 2.37–2.91 Å
F ×2; neighbours 4 Pb at 2.41–2.72 Å
F ×2; neighbours 4 Pb at 2.35–2.82 Å
F ×2; neighbours 4 Pb at 2.37–2.74 Å
F ×2; neighbours 3 Pb at 2.33–2.93 Å
Volume 244.7 Å³ per formula unit, formation energy -2487 kJ/mol